Crystal structures (calculated, ±5 kJ/mol per atom)

Mo2Co3Si
Space group P6_3/mmc (No. 194), 12 atoms in the conventional cell
Cell: a = 4.746 Å, c = 7.385 Å
Co ×6 at 0.1711 0.3421 0.7500; neighbours 4 Co at 2.31–2.44 Å, 2 Si at 2.32 Å, 6 Mo at 2.69–2.73 Å
Si ×2 at 0.0000 0.0000 0.0000; neighbours 6 Co at 2.32 Å, 6 Mo at 2.78 Å
Mo ×4 at 0.6667 0.3333 0.9334; neighbours 9 Co at 2.69–2.73 Å, 4 Mo at 2.71–2.91 Å, 3 Si at 2.78 Å
Volume 72.0 Å³ per formula unit, formation energy -168 kJ/mol
Same arrangement of atoms: Mg2Cu3Ge, Hf2Fe3Si, Mo2Ni3P, Hf2V3Ge

Na4Ca2Ta2Si3S3O24
Space group P1 (No. 1), 114 atoms in the conventional cell
Cell: a = 8.937 Å, b = 8.943 Å, c = 22.370 Å, α = 91.09 °, β = 90.50 °, γ = 119.70 °
Na: neighbours 4 to 8 O at 2.13–3.01 Å
Ca: neighbours 5 to 7 O at 2.14–2.89 Å
Ta: neighbours 6 O at 1.83–2.26 Å
Si: neighbours 4 O at 1.56–1.74 Å
S: neighbours 4 O at 1.42–1.55 Å
O: neighbours 0 to 1 Si at 1.56–1.74 Å, 0 to 2 Ca at 2.14–2.89 Å, 0 to 3 Na at 2.13–3.01 Å, 0 to 1 S at 1.42–1.55 Å, 0 to 1 Ta at 1.83–2.26 Å
Volume 517.5 Å³ per formula unit, formation energy -9183 kJ/mol

Mg6CdSiO8
Space group Cm (No. 8), 32 atoms in the conventional cell
Cell: a = 6.011 Å, b = 6.228 Å, c = 8.775 Å, β = 90.94 °
Mg ×2 at 0.4942 0.5000 0.5045; neighbours 6 O at 1.99–2.17 Å
Mg ×2 at 0.9940 0.5000 0.5045; neighbours 6 O at 2.02–2.16 Å
Mg ×4 at 0.2495 0.2516 0.7412; neighbours 6 O at 2.06–2.17 Å
Mg ×4 at 0.2394 0.2497 0.2674; neighbours 5 O at 2.10–2.19 Å
Cd ×2 at 0.9713 0.5000 0.0047; neighbours 6 O at 2.17–2.38 Å
Si ×2 at 0.4923 0.5000 0.9713; neighbours 3 O at 1.66–1.96 Å
O ×2 at 0.5027 0.5000 0.7483; neighbours 1 Si at 1.96 Å, 5 Mg at 2.14–2.17 Å
O ×2 at 0.4848 0.5000 0.2781; neighbours 5 Mg at 1.99–2.19 Å
O ×2 at 0.9984 0.5000 0.7348; neighbours 5 Mg at 2.02–2.17 Å, 1 Cd at 2.38 Å
O ×2 at 0.9905 0.5000 0.2672; neighbours 5 Mg at 2.08–2.17 Å, 1 Cd at 2.30 Å
O ×4 at 0.3035 0.3060 0.9781; neighbours 1 Si at 1.66 Å, 1 Mg at 2.13 Å, 2 Cd at 2.17–2.35 Å
O ×4 at 0.2438 0.2496 0.5070; neighbours 6 Mg at 2.06–2.17 Å
Volume 164.2 Å³ per formula unit, formation energy -4003 kJ/mol

ZnNiMnP2O9
Space group Pnma (No. 62), 56 atoms in the conventional cell
Cell: a = 13.910 Å, b = 6.077 Å, c = 7.235 Å
Mn ×4 at 0.8822 0.2500 0.3462; neighbours 6 O at 1.71–2.14 Å
Zn ×4 at 0.7849 0.2500 0.8371; neighbours 3 O at 2.02–2.07 Å
Ni ×4 at 0.0000 0.0000 0.0000; neighbours 6 O at 1.99–2.10 Å
P ×4 at 0.9342 0.7500 0.3601; neighbours 4 O at 1.49–1.54 Å
P ×4 at 0.6992 0.2500 0.4000; neighbours 4 O at 1.53–1.56 Å
O ×8 at 0.3592 0.5361 0.5994; neighbours 1 P at 1.53 Å, 1 Zn at 2.07 Å, 1 Ni at 2.10 Å
O ×4 at 0.4868 0.7500 0.3240; neighbours 1 P at 1.52 Å, 2 Ni at 1.99 Å
O ×4 at 0.9482 0.2500 0.1463; neighbours 1 Mn at 1.71 Å, 2 Ni at 1.99 Å
O ×4 at 0.7632 0.2500 0.2241; neighbours 1 P at 1.55 Å, 1 Mn at 1.88 Å
O ×8 at 0.3622 0.9423 0.1318; neighbours 1 P at 1.54 Å, 1 Mn at 1.90 Å
O ×4 at 0.2750 0.2500 0.9419; neighbours 1 P at 1.56 Å, 1 Zn at 2.02 Å, 1 Mn at 2.14 Å
O ×4 at 0.4965 0.2500 0.0177; neighbours 1 P at 1.49 Å, 1 Mn at 1.87 Å
Volume 152.9 Å³ per formula unit, formation energy -2840 kJ/mol